# Reactions of solids, 0 K (calculated, from a machine-learned potential)

3 BaF2 + 2 AlF3 ⟶ Ba3Al2F12   -114 ± 12 kJ/mol
ThO2 + 2 TiO2 ⟶ ThTi2O6   1 ± 14 kJ/mol
2 KCl + SrCl2 ⟶ K2SrCl4   8 ± 5 kJ/mol

* * *

Bi2S3 + 2 Nd2S3 -> Nd4Bi2S9   0.38 ± 0.3 eV
La2O3 + 3 Sm2O3 -> 2 LaSm3O6   0.46 ± 0.3 eV
Na2O + 3 CuO -> Na2Cu3O4   -0.44 ± 0.15 eV

* * *

Sb2O5 + 2 TeO2 -> Sb2Te2O9
Formation energies (eV): Sb2O5 -10.55; TeO2 -3.37; Sb2Te2O9 -17.85.
ΔE = 1×(-17.85) − 1×(-10.55) − 2×(-3.37) = -0.56 ± 0.4 eV

PbO + 5 TeO2 -> PbTe5O11
Formation energies (eV): PbO -2.25; TeO2 -3.37; PbTe5O11 -19.54.
ΔE = 1×(-19.54) − 1×(-2.25) − 5×(-3.37) = -0.44 ± 0.5 eV

* * *

AgI + 2 KI = K2AgI3
Formation energies (kcal/mol): AgI -14.9; KI -78.6; K2AgI3 -172.1.
ΔE = 1×(-172.1) − 1×(-14.9) − 2×(-78.6) ≈ 0 ± 1 kcal/mol

BaF2 + IrF4 = BaIrF6
Formation energies (kcal/mol): BaF2 -290.13; IrF4 -160.04; BaIrF6 -484.65.
ΔE = 1×(-484.65) − 1×(-290.13) − 1×(-160.04) ≈ -34 ± 1.3 kcal/mol